# Crystal structures (calculated, machine-learned potential, ±0.05 eV/atom)

### Pr5CoSb2
Space group Pnma (No. 62), 32 atoms in the conventional cell
Cell: a = 12.374 Å, b = 9.034 Å, c = 8.036 Å
Pr ×4 at 0.7052 0.7500 0.3506
Pr ×4 at 0.8000 0.7500 0.8751
Pr ×4 at 0.9982 0.7500 0.4630
Pr ×8 at 0.9366 0.0311 0.1853
Co ×4 at 0.9850 0.7500 0.0719
Sb ×8 at 0.6732 0.4932 0.0776
Volume 224.6 Å³ per formula unit, formation energy -0.839 eV/atom

---

### Pr2CoSi3
Space group P-6m2 (No. 187), 6 atoms in the conventional cell
Cell: a = 4.030 Å, c = 8.413 Å
Pr ×2 at 0.6667 0.3333 0.2435
Co ×1 at 0.0000 0.0000 0.0000
Si ×1 at 0.0000 0.0000 0.5000
Si ×1 at 0.3333 0.6667 0.0000
Si ×1 at 0.3333 0.6667 0.5000
Volume 118.3 Å³ per formula unit, formation energy -0.647 eV/atom
Same arrangement of atoms: Sm2FeSi3, Ce2CoSi3, Ce2CuSi3, Sr2AlGa3

---

### PrSmCo17
Space group R3m (No. 160), 57 atoms in the conventional cell
Cell: a = 8.343 Å, c = 12.160 Å
Pr ×3 at 0.0000 0.0000 0.3447
Sm ×3 at 0.0000 0.0000 0.6564
Co ×18 at 0.6201 0.6671 0.6665
Co ×9 at 0.1691 0.3382 0.4877
Co ×9 at 0.8311 0.6622 0.5127
Co ×9 at 0.1663 0.3327 0.8329
Co ×3 at 0.0000 0.0000 0.0955
Co ×3 at 0.0000 0.0000 0.9040
Volume 244.3 Å³ per formula unit, formation energy -0.066 eV/atom
Same arrangement of atoms: PrErCo17, SmYCo17, CeYCo17, SmGdCo17

---

### Pr3Co8Sn4
Space group P6_3mc (No. 186), 30 atoms in the conventional cell
Cell: a = 8.976 Å, c = 7.554 Å
Pr ×6 at 0.5273 0.4727 0.7834
Co ×2 at 0.3333 0.6667 0.5889
Co ×6 at 0.9042 0.0958 0.7586
Co ×6 at 0.1578 0.8422 0.9525
Co ×2 at 0.0000 0.0000 0.0064
Sn ×2 at 0.3333 0.6667 0.9535
Sn ×6 at 0.1697 0.8303 0.5775
Volume 263.5 Å³ per formula unit, formation energy -0.383 eV/atom
Same arrangement of atoms: Dy3Co8Sn4, Tb3Co8Sn4, Ca3Cu8Sn4, Nd3Co8Sn4

---

### Pr3Co4Sn13
Space group Pm-3n (No. 223), 40 atoms in the conventional cell
Cell: a = 9.512 Å
Pr ×6 at 0.5000 0.0000 0.2500
Co ×8 at 0.2500 0.7500 0.2500
Sn ×2 at 0.0000 0.0000 0.0000
Sn ×24 at 0.3034 0.8433 0.0000
Volume 430.3 Å³ per formula unit, formation energy -0.466 eV/atom
Same arrangement of atoms: La3Co4Sn13, Sm3Co4Sn13, Nd3Co4Sn13, Nd3Rh4Sn13

---

### Pr2CoSn4
Space group Amm2 (No. 38), 14 atoms in the conventional cell
Cell: a = 4.459 Å, b = 4.507 Å, c = 16.930 Å
Pr ×2 at 0.0000 0.0000 0.9008
Pr ×2 at 0.5000 0.5000 0.6076
Co ×2 at 0.0000 0.0000 0.6963
Sn ×2 at 0.0000 0.0000 0.5507
Sn ×2 at 0.5000 0.5000 0.9380
Sn ×2 at 0.0000 0.5000 0.7622
Sn ×2 at 0.5000 0.0000 0.7623
Volume 170.1 Å³ per formula unit, formation energy -0.710 eV/atom

---

### CoPt
Space group P4/mmm (No. 123), 2 atoms in the conventional cell
Cell: a = 2.673 Å, c = 3.677 Å
Co ×1 at 0.0000 0.0000 0.0000
Pt ×1 at 0.5000 0.5000 0.5000
Volume 26.3 Å³ per formula unit, formation energy -0.163 eV/atom
Same arrangement of atoms: MgZr, MgHf, MgAl, CrPt

---

### Co3Pt
Space group R-3m (No. 166), 12 atoms in the conventional cell
Cell: a = 2.606 Å, c = 24.834 Å
Co ×6 at 0.0000 0.0000 0.7547
Co ×3 at 0.6667 0.3333 0.8333
Pt ×3 at 0.0000 0.0000 0.0000
Volume 48.7 Å³ per formula unit, formation energy -0.004 eV/atom
Same arrangement of atoms: CrIr3, BaCa3, Mn3Ge, Li3Cd